Reaction energies between solids at 0 K (calculated, from a machine-learned potential)

3 CaSe + 2 LaCl3 ⟶ 3 CaCl2 + La2Se3   -0.24 ± 0.4 eV
Al2Se3 + 2 NdCl3 ⟶ 2 AlCl3 + Nd2Se3   1.02 ± 0.4 eV
4 LuN + 3 HfS2 ⟶ 2 Lu2S3 + Hf3N4   -3.68 ± 0.6 eV